## Relaxed crystal structures (computed, ±0.07 eV/atom)

Eu2TmTaO6
Space group Fm-3m (No. 225), 40 atoms in the conventional cell
Cell: a = 8.263 Å
Eu ×8; neighbours 12 O at 2.92 Å
Tm ×4; neighbours 6 O at 2.16 Å
Ta ×4; neighbours 6 O at 1.97 Å
O ×24; neighbours 1 Ta at 1.97 Å, 1 Tm at 2.16 Å, 4 Eu at 2.92 Å
Volume 141.0 Å³ per formula unit, formation energy -3.460 eV/atom

CrFe3O6
Space group P1 (No. 1), 80 atoms in the conventional cell
Cell: a = 8.559 Å, b = 10.152 Å, c = 10.389 Å, α = 82.13 °, β = 85.52 °, γ = 88.97 °
Cr: neighbours 4 to 6 O at 1.69–2.22 Å
Fe: neighbours 4 to 6 O at 1.78–2.59 Å
O: neighbours 0 to 4 Fe at 1.78–2.59 Å, 0 to 2 Cr at 1.69–2.22 Å
Volume 111.4 Å³ per formula unit, formation energy -1.661 eV/atom

Th2Mn12P7
Space group P-6 (No. 174), 21 atoms in the conventional cell
Cell: a = 9.458 Å, c = 3.704 Å
Th ×1; neighbours 6 P at 2.93 Å, 12 Mn at 3.11–3.27 Å, 2 Th at 3.70 Å
Th ×1; neighbours 6 P at 2.93 Å, 12 Mn at 3.13–3.65 Å, 2 Th at 3.70 Å
Mn ×3; neighbours 4 P at 2.39–2.41 Å, 7 Mn at 2.56–3.70 Å, 3 Th at 3.13–3.27 Å
Mn ×3; neighbours 4 P at 2.26–2.33 Å, 9 Mn at 2.56–3.70 Å, 1 Th at 3.21 Å
Mn ×3; neighbours 4 P at 2.34–2.40 Å, 7 Mn at 2.67–3.70 Å, 3 Th at 3.11–3.21 Å
Mn ×3; neighbours 5 P at 2.46–2.59 Å, 11 Mn at 2.74–3.70 Å, 1 Th at 3.65 Å
P ×3; neighbours 7 Mn at 2.29–2.59 Å, 2 Th at 2.93 Å
P ×3; neighbours 7 Mn at 2.33–2.46 Å, 2 Th at 2.93 Å
P ×1; neighbours 9 Mn at 2.26–2.59 Å
Volume 286.9 Å³ per formula unit, formation energy -0.715 eV/atom

---

## Relaxed crystal structures (±1.2 kcal/mol per atom)

### Tm2C3
Space group I-43d (No. 220), 40 atoms in the conventional cell
Cell: a = 8.020 Å
Tm ×16 at 0.8005 0.8005 0.8005; neighbours 9 C at 2.45–2.75 Å, 11 Tm at 3.30–3.66 Å
C ×24 at 0.0000 0.7500 0.0413; neighbours 1 C at 1.34 Å, 6 Tm at 2.45–2.75 Å
Volume 64.5 Å³ per formula unit, formation energy -45 kcal/mol
Same arrangement of atoms: Sm2C3, Nd2C3, Lu2C3, Y2C3

### Ba3N2
Space group C2/m (No. 12), 10 atoms in the conventional cell
Cell: a = 12.988 Å, b = 5.878 Å, c = 3.897 Å, β = 107.05 °
Ba ×2 at 0.0000 0.0000 0.0000; neighbours 4 N at 2.82 Å
Ba ×4 at 0.3053 0.0000 0.3026; neighbours 4 N at 2.61–2.96 Å
N ×4 at 0.3352 0.5000 0.3386; neighbours 6 Ba at 2.61–2.96 Å
Volume 142.2 Å³ per formula unit

### Y3Ge6N11
Space group Pc (No. 7), 40 atoms in the conventional cell
Cell: a = 5.077 Å, b = 10.217 Å, c = 10.272 Å, β = 90.50 °
Y ×2 at 0.0115 0.4354 0.8014; neighbours 7 N at 2.30–3.03 Å, 1 Ge at 2.83 Å
Y ×2 at 0.0386 0.0580 0.1891; neighbours 7 N at 2.30–3.24 Å, 1 Ge at 2.84 Å
Y ×2 at 0.0386 0.2572 0.4933; neighbours 8 N at 2.46–2.72 Å
Ge ×2 at 0.4699 0.3307 0.2895; neighbours 4 N at 1.81–1.84 Å
Ge ×2 at 0.4746 0.1802 0.7114; neighbours 4 N at 1.81–1.85 Å
Ge ×2 at 0.4681 0.4662 0.5694; neighbours 4 N at 1.81–1.85 Å
Ge ×2 at 0.4766 0.0432 0.4224; neighbours 4 N at 1.82–1.86 Å
Ge ×2 at 0.9569 0.8713 0.3892; neighbours 4 N at 1.78–1.86 Å, 1 Y at 2.84 Å
Ge ×2 at 0.9508 0.6409 0.6187; neighbours 4 N at 1.78–1.86 Å, 1 Y at 2.83 Å
N ×2 at 0.3178 0.4381 0.4119; neighbours 2 Ge at 1.81–1.84 Å, 2 Y at 2.31–2.48 Å
N ×2 at 0.3420 0.0712 0.5833; neighbours 2 Ge at 1.82–1.85 Å, 2 Y at 2.31–2.61 Å
N ×2 at 0.3279 0.3378 0.6748; neighbours 2 Ge at 1.81–1.85 Å, 2 Y at 2.30–2.50 Å
N ×2 at 0.3244 0.1720 0.3211; neighbours 2 Ge at 1.81–1.84 Å, 2 Y at 2.30–2.46 Å
N ×2 at 0.8286 0.3456 0.2886; neighbours 2 Ge at 1.83–1.86 Å, 2 Y at 2.43–2.52 Å
N ×2 at 0.8366 0.1929 0.7296; neighbours 2 Ge at 1.85 Å, 3 Y at 2.72–2.79 Å
N ×2 at 0.8302 0.4766 0.5680; neighbours 2 Ge at 1.84–1.86 Å, 3 Y at 2.60–3.03 Å
N ×2 at 0.8357 0.0424 0.4064; neighbours 2 Ge at 1.83–1.86 Å, 3 Y at 2.47–3.24 Å
N ×2 at 0.3124 0.8953 0.3540; neighbours 3 Ge at 1.85 Å, 1 Y at 2.74 Å
N ×2 at 0.3065 0.6092 0.6407; neighbours 3 Ge at 1.83 Å, 1 Y at 2.86 Å
N ×2 at 0.8837 0.2088 0.0382; neighbours 2 Ge at 1.78 Å, 1 Y at 2.32 Å
Volume 266.4 Å³ per formula unit, formation energy -298 kcal/mol

### LiZn2Pr2P2O2
Space group R-3m (No. 166), 27 atoms in the conventional cell
Cell: a = 4.082 Å, c = 30.495 Å
Li ×3 at 0.3333 0.6667 0.1667; neighbours 6 Zn at 2.62 Å, 6 P at 2.82 Å, 2 Pr at 3.65 Å
Pr ×6 at 0.3333 0.6667 0.2862; neighbours 4 O at 2.32–2.42 Å, 3 P at 3.16 Å, 3 Zn at 3.44 Å, 1 Li at 3.65 Å
Zn ×6 at 0.0000 0.0000 0.2041; neighbours 4 P at 2.39–2.68 Å, 3 Li at 2.62 Å, 3 Pr at 3.44 Å
P ×6 at 0.0000 0.0000 0.1161; neighbours 4 Zn at 2.39–2.68 Å, 3 Li at 2.82 Å, 3 Pr at 3.16 Å
O ×6 at 0.6667 0.3333 0.0289; neighbours 4 Pr at 2.32–2.42 Å
Volume 146.7 Å³ per formula unit, formation energy -366 kcal/mol

### TlAgCl3
Space group Pm-3m (No. 221), 5 atoms in the conventional cell
Cell: a = 4.989 Å
Tl ×1 at 0.0000 0.0000 0.0000; neighbours 12 Cl at 3.53 Å
Ag ×1 at 0.5000 0.5000 0.5000; neighbours 6 Cl at 2.49 Å
Cl ×3 at 0.0000 0.5000 0.5000; neighbours 2 Ag at 2.49 Å, 4 Tl at 3.53 Å
Volume 124.2 Å³ per formula unit, formation energy -81 kcal/mol
Same arrangement of atoms: CsSrO3, NpRuO3, RbYbF3, BaAuO3

### NaAuC2
Space group P4/mmm (No. 123), 4 atoms in the conventional cell
Cell: a = 3.697 Å, c = 5.216 Å
Na ×1 at 0.0000 0.0000 0.5000; neighbours 8 C at 2.69 Å, 8 Au at 3.69 Å, 4 Na at 3.70 Å
Au ×1 at 0.5000 0.5000 0.0000; neighbours 2 C at 1.99 Å, 8 Na at 3.69 Å
C ×2 at 0.5000 0.5000 0.6187; neighbours 1 C at 1.24 Å, 1 Au at 1.99 Å, 4 Na at 2.69 Å
Volume 71.3 Å³ per formula unit, formation energy 24 kcal/mol
Same arrangement of atoms: NaAgC2

### K2PdF4
Space group C2/m (No. 12), 14 atoms in the conventional cell
Cell: a = 9.483 Å, b = 5.918 Å, c = 4.205 Å, β = 91.41 °
K ×4 at 0.8481 0.5000 0.2801; neighbours 8 F at 2.64–2.94 Å
Pd ×2 at 0.0000 0.0000 0.0000; neighbours 4 F at 1.96 Å
F ×8 at 0.8910 0.7629 0.7800; neighbours 1 Pd at 1.96 Å, 4 K at 2.64–2.94 Å
Volume 118.0 Å³ per formula unit, formation energy -380 kcal/mol

### LiMnPO4
Space group P2_1/c (No. 14), 112 atoms in the conventional cell
Cell: a = 13.841 Å, b = 5.227 Å, c = 21.228 Å, β = 126.90 °
Li ×4 at 0.1127 0.1973 0.4479; neighbours 4 O at 1.98–2.20 Å
Li ×4 at 0.8986 0.7755 0.2166; neighbours 4 O at 1.97–2.25 Å
Li ×4 at 0.8617 0.1329 0.1261; neighbours 4 O at 2.01–2.24 Å
Li ×4 at 0.3987 0.3385 0.6290; neighbours 4 O at 1.97–2.05 Å
Mn ×4 at 0.1111 0.2332 0.6138; neighbours 5 O at 2.12–2.24 Å
Mn ×4 at 0.3745 0.7631 0.8662; neighbours 6 O at 2.05–2.52 Å
Mn ×4 at 0.3214 0.7443 0.6968; neighbours 5 O at 2.05–2.15 Å
Mn ×4 at 0.5738 0.3047 0.9590; neighbours 6 O at 2.08–2.61 Å
P ×4 at 0.9000 0.2665 0.2913; neighbours 4 O at 1.54 Å
P ×4 at 0.6600 0.7753 0.0450; neighbours 4 O at 1.51–1.55 Å
P ×4 at 0.1730 0.7266 0.5208; neighbours 4 O at 1.53–1.56 Å
P ×4 at 0.4150 0.2510 0.7785; neighbours 4 O at 1.51–1.55 Å
O ×4 at 0.8334 0.4131 0.3175; neighbours 1 P at 1.54 Å, 2 Mn at 2.14–2.19 Å
O ×4 at 0.6076 0.5847 0.0727; neighbours 1 P at 1.54 Å, 3 Mn at 2.16–2.61 Å
O ×4 at 0.1473 0.9813 0.5450; neighbours 1 P at 1.54 Å, 1 Li at 2.14 Å, 1 Mn at 2.24 Å
O ×4 at 0.6174 0.0457 0.0466; neighbours 1 P at 1.54 Å, 2 Mn at 2.05–2.08 Å
O ×4 at 0.0572 0.5773 0.4607; neighbours 1 P at 1.53 Å, 1 Mn at 2.12 Å, 1 Li at 2.20 Å
O ×4 at 0.8105 0.1486 0.2081; neighbours 1 P at 1.55 Å, 1 Mn at 2.10 Å, 2 Li at 2.24 Å
O ×4 at 0.2938 0.1214 0.7147; neighbours 1 P at 1.54 Å, 2 Mn at 2.09–2.20 Å
O ×4 at 0.3987 0.5180 0.8006; neighbours 1 P at 1.53 Å, 2 Mn at 2.06–2.14 Å
O ×4 at 0.4781 0.0828 0.8536; neighbours 1 P at 1.55 Å, 1 Li at 1.98 Å, 2 Mn at 2.13–2.32 Å
O ×4 at 0.9704 0.0444 0.3498; neighbours 1 P at 1.55 Å, 1 Li at 1.98 Å, 1 Mn at 2.24 Å
O ×4 at 0.6008 0.7061 0.9579; neighbours 1 P at 1.55 Å, 1 Li at 1.97 Å, 2 Mn at 2.13–2.52 Å
O ×4 at 0.2578 0.5545 0.5943; neighbours 1 P at 1.56 Å, 1 Li at 1.97 Å, 1 Mn at 2.05 Å
O ×4 at 0.9803 0.4576 0.2868; neighbours 1 P at 1.54 Å, 3 Li at 1.97–2.06 Å
O ×4 at 0.7965 0.7702 0.0966; neighbours 1 P at 1.51 Å, 3 Li at 2.01–2.04 Å
O ×4 at 0.2364 0.7825 0.4829; neighbours 1 P at 1.53 Å, 1 Li at 2.01 Å, 1 Mn at 2.13 Å
O ×4 at 0.4885 0.2772 0.7475; neighbours 1 P at 1.51 Å, 1 Li at 2.05 Å, 1 Mn at 2.15 Å
Volume 76.8 Å³ per formula unit, formation energy -407 kcal/mol